Relaxed crystal structures (computed, from a machine-learned potential, ±5 kJ/mol per atom)

### NbCo3
Space group P6_3mc (No. 186), 24 atoms in the conventional cell
Cell: a = 4.707 Å, c = 15.458 Å
Nb ×2 at 0.6667 0.3333 0.1675; neighbours 13 Co at 2.68–2.94 Å, 3 Nb at 2.97 Å
Nb ×2 at 0.0000 0.0000 0.9003; neighbours 15 Co at 2.68–2.84 Å, 1 Nb at 2.93 Å
Nb ×2 at 0.0000 0.0000 0.0896; neighbours 12 Co at 2.74–2.82 Å, 4 Nb at 2.93–2.97 Å
Co ×6 at 0.9998 0.4999 0.4989; neighbours 7 Co at 2.35–2.71 Å, 5 Nb at 2.74–2.94 Å
Co ×6 at 0.1643 0.3286 0.2504; neighbours 8 Co at 2.32–2.79 Å, 4 Nb at 2.68–2.82 Å
Co ×2 at 0.3333 0.6667 0.8473; neighbours 12 Co at 2.71–2.79 Å, 4 Nb at 2.78–2.84 Å
Co ×2 at 0.3333 0.6667 0.3729; neighbours 9 Co at 2.34–2.75 Å, 3 Nb at 2.75 Å
Co ×2 at 0.6667 0.3333 0.6244; neighbours 6 Co at 2.37–2.39 Å, 6 Nb at 2.77–2.80 Å
Volume 49.4 Å³ per formula unit, formation energy −45 kJ/mol

---

### CoPd
Space group R-3m (No. 166), 6 atoms in the conventional cell
Cell: a = 2.662 Å, c = 12.741 Å
Co ×3 at 0.3333 0.6667 0.6667; neighbours 6 Pd at 2.62 Å, 6 Co at 2.66 Å
Pd ×3 at 0.6667 0.3333 0.8333; neighbours 6 Co at 2.62 Å, 6 Pd at 2.66 Å
Volume 26.1 Å³ per formula unit, formation energy 5 kJ/mol
Same arrangement of atoms: LuTh, FeAu, PdAg, CoRh

---

### CuBiSCl2
Space group Cmcm (No. 63), 20 atoms in the conventional cell
Cell: a = 3.969 Å, b = 12.632 Å, c = 8.540 Å
Cu ×4 at 0.5000 0.5000 0.5000; neighbours 2 S at 2.28 Å, 4 Cl at 2.76 Å
Bi ×4 at 0.5000 0.2042 0.7500; neighbours 2 S at 2.66 Å, 6 Cl at 2.76–3.18 Å
S ×4 at 0.5000 0.4356 0.2500; neighbours 2 Cu at 2.28 Å, 2 Bi at 2.66 Å
Cl ×8 at 0.0000 0.3536 0.5611; neighbours 3 Bi at 2.76–3.18 Å, 2 Cu at 2.76 Å
Volume 107.0 Å³ per formula unit, formation energy −339 kJ/mol

---

### MgLu4Te10O26
Space group P1 (No. 1), 41 atoms in the conventional cell
Cell: a = 6.825 Å, b = 8.523 Å, c = 10.939 Å, α = 89.71 °, β = 87.65 °, γ = 75.79 °
Lu ×1 at 0.9901 0.2688 0.7591; neighbours 7 O at 2.08–3.07 Å
Lu ×1 at 0.5496 0.5285 0.1851; neighbours 8 O at 2.21–2.75 Å
Lu ×1 at 0.9895 0.7312 0.2454; neighbours 7 O at 2.16–2.66 Å
Lu ×1 at 0.4402 0.4410 0.8147; neighbours 8 O at 2.11–2.99 Å
Mg ×1 at 0.3915 0.0252 0.7875; neighbours 4 O at 1.90–2.57 Å
Te ×1 at 0.8663 0.6561 0.8965; neighbours 3 O at 1.87–1.99 Å
Te ×1 at 0.6548 0.0730 0.6095; neighbours 2 O at 1.91–1.97 Å
Te ×1 at 0.1177 0.3575 0.1029; neighbours 3 O at 1.86–1.99 Å
Te ×1 at 0.7005 0.1147 0.0163; neighbours 3 O at 1.88 Å
Te ×1 at 0.4305 0.9039 0.3059; neighbours 4 O at 1.86–2.16 Å
Te ×1 at 0.7170 0.6067 0.5121; neighbours 3 O at 1.85–1.91 Å
Te ×1 at 0.8447 0.1973 0.3454; neighbours 3 O at 1.85–1.93 Å
Te ×1 at 0.2788 0.8677 0.0011; neighbours 3 O at 1.85–1.90 Å
Te ×1 at 0.1724 0.7953 0.6516; neighbours 4 O at 1.86–2.44 Å
Te ×1 at 0.2599 0.3972 0.4835; neighbours 3 O at 1.85–1.97 Å
O ×1 at 0.5283 0.3235 0.9954; neighbours 1 Te at 1.90 Å, 2 Lu at 2.25–2.75 Å
O ×1 at 0.6612 0.7714 0.2313; neighbours 1 Te at 1.86 Å, 2 Lu at 2.19–2.44 Å
O ×1 at 0.9255 0.9814 0.3015; neighbours 1 Te at 1.85 Å, 1 Lu at 2.16 Å
O ×1 at 0.6419 0.4948 0.3846; neighbours 1 Te at 1.85 Å, 1 Lu at 2.29 Å
O ×1 at 0.2343 0.4976 0.1870; neighbours 1 Te at 1.86 Å, 2 Lu at 2.23–2.34 Å
O ×1 at 0.0461 0.3334 0.5613; neighbours 1 Te at 1.85 Å, 1 Lu at 2.27 Å
O ×1 at 0.0416 0.8188 0.0586; neighbours 1 Te at 1.85 Å, 1 Lu at 2.22 Å
O ×1 at 0.6636 0.2665 0.2233; neighbours 1 Te at 1.85 Å, 1 Lu at 2.22 Å
O ×1 at 0.9440 0.7416 0.7364; neighbours 2 Te at 1.93–1.99 Å
O ×1 at 0.8689 0.5145 0.1119; neighbours 1 Te at 1.89 Å, 2 Lu at 2.27–2.66 Å
O ×1 at 0.4618 0.6696 0.0169; neighbours 1 Te at 1.85 Å, 2 Lu at 2.21–2.99 Å
O ×1 at 0.9308 0.1664 0.9435; neighbours 1 Te at 1.88 Å, 1 Lu at 2.25 Å
O ×1 at 0.1302 0.0080 0.7119; neighbours 1 Te at 1.88 Å, 1 Mg at 2.03 Å, 1 Lu at 2.25 Å
O ×1 at 0.9535 0.6426 0.4362; neighbours 1 Te at 1.88 Å, 1 Lu at 2.24 Å
O ×1 at 0.2927 0.2534 0.7897; neighbours 1 Mg at 1.90 Å, 2 Lu at 2.08–2.11 Å
O ×1 at 0.3372 0.9851 0.1359; neighbours 2 Te at 1.90–2.05 Å
O ×1 at 0.7672 0.4995 0.8177; neighbours 1 Te at 1.87 Å, 2 Lu at 2.25–2.40 Å
O ×1 at 0.3022 0.7366 0.2936; neighbours 1 Te at 1.86 Å, 2 Lu at 2.23–2.41 Å
O ×1 at 0.3308 0.5092 0.6144; neighbours 2 Te at 1.87–2.44 Å, 1 Lu at 2.37 Å
O ×1 at 0.3702 0.7298 0.7661; neighbours 1 Te at 1.86 Å, 1 Lu at 2.45 Å, 1 Mg at 2.57 Å
O ×1 at 0.4765 0.1969 0.4864; neighbours 2 Te at 1.97 Å
O ×1 at 0.0674 0.2657 0.2653; neighbours 2 Te at 1.93–1.99 Å
O ×1 at 0.1239 0.5207 0.9139; neighbours 1 Te at 1.87 Å, 2 Lu at 2.32–3.07 Å
O ×1 at 0.6864 0.2582 0.6969; neighbours 1 Te at 1.91 Å, 2 Lu at 2.23–2.34 Å
O ×1 at 0.5399 0.8134 0.4815; neighbours 2 Te at 1.91–2.16 Å
O ×1 at 0.6223 0.9944 0.8911; neighbours 1 Te at 1.89 Å, 1 Mg at 1.94 Å
Volume 616.3 Å³ per formula unit, formation energy −7509 kJ/mol

---

### AgBiTe2
Space group R-3m (No. 166), 12 atoms in the conventional cell
Cell: a = 4.353 Å, c = 20.716 Å
Ag ×3 at 0.0000 0.0000 0.0000; neighbours 6 Te at 2.97 Å
Bi ×3 at 0.3333 0.6667 0.1667; neighbours 6 Te at 3.14 Å
Te ×6 at 0.6667 0.3333 0.0761; neighbours 3 Ag at 2.97 Å, 3 Bi at 3.14 Å
Volume 113.3 Å³ per formula unit, formation energy −54 kJ/mol
Same arrangement of atoms: CdSnAs2, NaTmS2, AgYbS2, NaTmO2

---

### MgLuRh2
Space group Fm-3m (No. 225), 16 atoms in the conventional cell
Cell: a = 6.411 Å
Lu ×4 at 0.0000 0.5000 0.0000; neighbours 8 Rh at 2.78 Å, 6 Mg at 3.21 Å, 12 Lu at 4.53 Å
Mg ×4 at 0.5000 0.5000 0.0000; neighbours 8 Rh at 2.78 Å, 6 Lu at 3.21 Å
Rh ×8 at 0.2500 0.7500 0.7500; neighbours 4 Mg at 2.78 Å, 4 Lu at 2.78 Å, 6 Rh at 3.21 Å
Volume 65.9 Å³ per formula unit, formation energy −289 kJ/mol
Same arrangement of atoms: TbYIr2, PaPd2Sn, SmRh2Ga, ErTaOs2


Relaxed crystal structures (±1.2 kcal/mol per atom)

### Li2HgGe
Space group Fm-3m (No. 225), 16 atoms in the conventional cell
Cell: a = 6.349 Å
Li ×8 at 0.2500 0.2500 0.7500; neighbours 4 Ge at 2.75 Å, 4 Hg at 2.75 Å, 6 Li at 3.17 Å
Hg ×4 at 0.0000 0.5000 0.0000; neighbours 8 Li at 2.75 Å
Ge ×4 at 0.0000 0.0000 0.0000; neighbours 8 Li at 2.75 Å
Volume 64.0 Å³ per formula unit, formation energy -26 kcal/mol
Same arrangement of atoms: Pm2ZnSn, Sr2PdAu, Tm2RuGa, BeRh2Si

### MoWTeSeS2
Space group P3m1 (No. 156), 12 atoms in the conventional cell
Cell: a = 3.269 Å, c = 35.603 Å
Te ×1 at 0.3333 0.6667 0.4161; neighbours 3 W at 2.68 Å, 6 Te at 3.27 Å
Te ×1 at 0.3333 0.6667 0.5233; neighbours 3 W at 2.68 Å, 6 Te at 3.27 Å
Mo ×1 at 0.0000 0.0000 0.1009; neighbours 6 S at 2.43 Å
Mo ×1 at 0.3333 0.6667 0.6555; neighbours 6 S at 2.43 Å
W ×1 at 0.0000 0.0000 0.4697; neighbours 6 Te at 2.68 Å, 6 W at 3.27 Å
W ×1 at 0.3333 0.6667 0.2768; neighbours 6 Se at 2.52 Å
Se ×1 at 0.0000 0.0000 0.3238; neighbours 3 W at 2.52 Å
Se ×1 at 0.0000 0.0000 0.2297; neighbours 3 W at 2.52 Å
S ×1 at 0.0000 0.0000 0.6983; neighbours 3 Mo at 2.43 Å
S ×1 at 0.3333 0.6667 0.0581; neighbours 3 Mo at 2.43 Å
S ×1 at 0.3333 0.6667 0.1438; neighbours 3 Mo at 2.43 Å
S ×1 at 0.0000 0.0000 0.6126; neighbours 3 Mo at 2.43 Å
Volume 164.7 Å³ per formula unit, formation energy -83 kcal/mol

### Rb2NaYBr6
Space group Fm-3m (No. 225), 40 atoms in the conventional cell
Cell: a = 11.124 Å
Rb ×8 at 0.2500 0.2500 0.2500; neighbours 12 Br at 3.93 Å
Na ×4 at 0.5000 0.5000 0.0000; neighbours 6 Br at 2.81 Å
Y ×4 at 0.5000 0.5000 0.5000; neighbours 6 Br at 2.75 Å
Br ×24 at 0.2470 0.5000 0.0000; neighbours 1 Y at 2.75 Å, 1 Na at 2.81 Å, 4 Rb at 3.93 Å
Volume 344.1 Å³ per formula unit, formation energy -475 kcal/mol
Same arrangement of atoms: CoPb2ReO6, Rb2SmAuCl6, Rb2CuInBr6, K2InAuBr6

### PmLuAl2
Space group Fm-3m (No. 225), 16 atoms in the conventional cell
Cell: a = 7.137 Å
Pm ×4 at 0.0000 0.0000 0.0000; neighbours 8 Al at 3.09 Å, 6 Lu at 3.57 Å
Lu ×4 at 0.0000 0.5000 0.0000; neighbours 8 Al at 3.09 Å, 6 Pm at 3.57 Å
Al ×8 at 0.7500 0.2500 0.2500; neighbours 4 Lu at 3.09 Å, 4 Pm at 3.09 Å
Volume 90.9 Å³ per formula unit, formation energy -41 kcal/mol
Same arrangement of atoms: CaScHg2, EuAu2Tl, LiPmTl2, NaAcTl2

### TlLuO3
Space group Pnma (No. 62), 20 atoms in the conventional cell
Cell: a = 5.720 Å, b = 8.317 Å, c = 5.658 Å
Lu ×4 at 0.0000 0.0000 0.5000; neighbours 6 O at 2.18–2.27 Å
Tl ×4 at 0.0441 0.2500 0.9897; neighbours 8 O at 2.14–2.96 Å
O ×4 at 0.0995 0.7500 0.6273; neighbours 2 Tl at 2.18–2.32 Å, 2 Lu at 2.27 Å
O ×8 at 0.1742 0.5721 0.1709; neighbours 3 Tl at 2.14–2.96 Å, 2 Lu at 2.18 Å
Volume 67.3 Å³ per formula unit, formation energy -269 kcal/mol

### CoB10C11H19
Space group P-1 (No. 2), 82 atoms in the conventional cell
Cell: a = 7.027 Å, b = 9.004 Å, c = 11.754 Å, α = 76.23 °, β = 88.00 °, γ = 78.34 °
Co ×2 at 0.2598 0.0647 0.2296; neighbours 7 C at 2.01–2.16 Å, 1 B at 2.16 Å
B ×2 at 0.0088 0.9714 0.3071; neighbours 1 H at 1.19 Å, 2 C at 1.53–1.71 Å, 2 B at 1.79–1.98 Å
B ×2 at 0.2448 0.8814 0.1349; neighbours 1 H at 1.19 Å, 1 C at 1.53 Å, 2 B at 1.79–1.81 Å
B ×2 at 0.0762 0.7719 0.2568; neighbours 1 H at 1.19 Å, 1 C at 1.73 Å, 4 B at 1.80–1.98 Å
B ×2 at 0.4621 0.8515 0.2223; neighbours 1 H at 1.19 Å, 4 B at 1.75–1.81 Å, 1 Co at 2.16 Å
B ×2 at 0.3433 0.6957 0.2285; neighbours 1 H at 1.19 Å, 5 B at 1.74–1.91 Å
B ×2 at 0.0803 0.7910 0.4129; neighbours 1 H at 1.18 Å, 1 C at 1.67 Å, 4 B at 1.73–1.88 Å
B ×2 at 0.4316 0.8984 0.3632; neighbours 1 H at 1.19 Å, 1 C at 1.68 Å, 3 B at 1.78–1.80 Å
B ×2 at 0.2458 0.6457 0.3670; neighbours 1 H at 1.19 Å, 5 B at 1.74–1.80 Å
B ×2 at 0.3195 0.7558 0.4586; neighbours 1 H at 1.18 Å, 1 C at 1.67 Å, 4 B at 1.73–1.79 Å
B ×2 at 0.4784 0.7014 0.3492; neighbours 1 H at 1.19 Å, 5 B at 1.75–1.80 Å
H ×2 at 0.9407 0.0218 0.1165; neighbours 1 C at 1.08 Å
H ×2 at 0.8592 0.0445 0.3311; neighbours 1 B at 1.19 Å
H ×2 at 0.2598 0.8894 0.0324; neighbours 1 B at 1.19 Å
H ×2 at 0.9520 0.7155 0.2289; neighbours 1 B at 1.19 Å
H ×2 at 0.1635 0.0081 0.4661; neighbours 1 C at 1.08 Å
H ×2 at 0.6045 0.8672 0.1660; neighbours 1 B at 1.19 Å
H ×2 at 0.3897 0.5996 0.1730; neighbours 1 B at 1.19 Å
H ×2 at 0.9547 0.7722 0.4814; neighbours 1 B at 1.18 Å
H ×2 at 0.5471 0.9496 0.4059; neighbours 1 B at 1.19 Å
H ×2 at 0.2233 0.5157 0.4031; neighbours 1 B at 1.19 Å
H ×2 at 0.3567 0.7166 0.5601; neighbours 1 B at 1.18 Å
H ×2 at 0.6287 0.6144 0.3783; neighbours 1 B at 1.19 Å
H ×2 at 0.3782 0.2504 0.3619; neighbours 1 C at 1.08 Å
H ×2 at 0.6171 0.1451 0.2034; neighbours 1 C at 1.08 Å
H ×2 at 0.4069 0.1709 0.0095; neighbours 1 C at 1.08 Å
H ×2 at 0.9933 0.2970 0.9485; neighbours 1 C at 1.08 Å
H ×2 at 0.6846 0.4133 0.0272; neighbours 1 C at 1.08 Å
H ×2 at 0.6703 0.4702 0.2238; neighbours 1 C at 1.08 Å
H ×2 at 0.9609 0.4042 0.3502; neighbours 1 C at 1.08 Å
C ×2 at 0.0563 0.9642 0.1800; neighbours 1 H at 1.08 Å, 3 B at 1.53–1.73 Å, 1 Co at 2.01 Å
C ×2 at 0.1986 0.9374 0.4026; neighbours 1 H at 1.08 Å, 4 B at 1.67–1.71 Å, 1 Co at 2.16 Å
C ×2 at 0.1472 0.3089 0.2220; neighbours 3 C at 1.42–1.44 Å, 1 Co at 2.16 Å
C ×2 at 0.3376 0.2512 0.2740; neighbours 1 H at 1.08 Å, 2 C at 1.42 Å, 1 Co at 2.05 Å
C ×2 at 0.4648 0.1957 0.1895; neighbours 1 H at 1.08 Å, 2 C at 1.42 Å, 1 Co at 2.02 Å
C ×2 at 0.3532 0.2073 0.0877; neighbours 1 H at 1.08 Å, 2 C at 1.43–1.44 Å, 1 Co at 2.03 Å
C ×2 at 0.1565 0.2806 0.1065; neighbours 3 C at 1.42–1.44 Å, 1 Co at 2.14 Å
C ×2 at 0.9863 0.3170 0.0358; neighbours 1 H at 1.08 Å, 2 C at 1.37–1.42 Å
C ×2 at 0.8160 0.3826 0.0804; neighbours 1 H at 1.08 Å, 2 C at 1.37–1.43 Å
C ×2 at 0.8073 0.4146 0.1937; neighbours 1 H at 1.08 Å, 2 C at 1.37–1.43 Å
C ×2 at 0.9683 0.3783 0.2648; neighbours 1 H at 1.08 Å, 2 C at 1.37–1.42 Å
Volume 353.7 Å³ per formula unit, formation energy -42 kcal/mol